Crystal structures (calculated, ±5 kJ/mol per atom)

Zr9VO20
Space group P1 (No. 1), 30 atoms in the conventional cell
Cell: a = 6.318 Å, b = 7.199 Å, c = 7.989 Å, α = 76.76 °, β = 75.49 °, γ = 71.84 °
Zr ×1 at 0.3098 0.9469 0.3991
Zr ×1 at 0.3111 0.4441 0.3970
Zr ×1 at 0.1019 0.6520 0.7993
Zr ×1 at 0.8987 0.8452 0.2026
Zr ×1 at 0.4909 0.7613 0.9953
Zr ×1 at 0.9023 0.3554 0.1989
Zr ×1 at 0.7236 0.5352 0.6072
Zr ×1 at 0.4843 0.2589 0.9989
Zr ×1 at 0.6980 0.0544 0.5950
V ×1 at 0.0750 0.1284 0.8133
O ×1 at 0.0834 0.9857 0.6477
O ×1 at 0.2787 0.7704 0.2335
O ×1 at 0.5763 0.9771 0.1362
O ×1 at 0.2192 0.2295 0.2593
O ×1 at 0.5333 0.4242 0.1570
O ×1 at 0.2957 0.6439 0.5542
O ×1 at 0.8055 0.6428 0.0701
O ×1 at 0.0391 0.3970 0.6771
O ×1 at 0.1187 0.8303 0.9591
O ×1 at 0.6310 0.8135 0.4543
O ×1 at 0.4085 0.1566 0.5081
O ×1 at 0.7800 0.7701 0.7400
O ×1 at 0.4798 0.5730 0.8341
O ×1 at 0.9023 0.1647 0.0290
O ×1 at 0.6760 0.3748 0.4450
O ×1 at 0.1663 0.3967 0.9651
O ×1 at 0.9863 0.5614 0.3470
O ×1 at 0.7168 0.2252 0.7646
O ×1 at 0.9214 0.0316 0.3600
O ×1 at 0.3862 0.0499 0.8519
Volume 329.7 Å³ per formula unit, formation energy -10478 kJ/mol

VCo4
Space group R-3m (No. 166), 15 atoms in the conventional cell
Cell: a = 2.519 Å, c = 30.863 Å
V ×3 at 0.6667 0.3333 0.3333
Co ×6 at 0.3333 0.6667 0.0694
Co ×6 at 0.6667 0.3333 0.1342
Volume 56.5 Å³ per formula unit, formation energy 27 kJ/mol

SrPb3
Space group Pm-3m (No. 221), 4 atoms in the conventional cell
Cell: a = 4.929 Å
Sr ×1 at 0.5000 0.5000 0.5000
Pb ×3 at 0.5000 0.0000 0.0000
Volume 119.8 Å³ per formula unit, formation energy -170 kJ/mol

LiSn3
Space group I4/mmm (No. 139), 8 atoms in the conventional cell
Cell: a = 4.486 Å, c = 9.514 Å
Li ×2 at 0.0000 0.0000 0.0000
Sn ×4 at 0.5000 0.0000 0.7500
Sn ×2 at 0.5000 0.5000 0.0000
Volume 95.7 Å³ per formula unit, formation energy -43 kJ/mol

SmPdSi
Space group Pnma (No. 62), 12 atoms in the conventional cell
Cell: a = 7.109 Å, b = 4.350 Å, c = 7.411 Å
Sm ×4 at 0.4958 0.7500 0.2017
Si ×4 at 0.8067 0.7500 0.9113
Pd ×4 at 0.6917 0.7500 0.5828
Volume 57.3 Å³ per formula unit, formation energy -283 kJ/mol

MgLa2IrO6
Space group P2_1/c (No. 14), 20 atoms in the conventional cell
Cell: a = 5.559 Å, b = 5.640 Å, c = 9.618 Å, β = 125.29 °
La ×4 at 0.2387 0.5463 0.2494
Mg ×2 at 0.0000 0.5000 0.5000
Ir ×2 at 0.5000 0.5000 0.0000
O ×4 at 0.3344 0.5173 0.7526
O ×4 at 0.1641 0.7913 0.4556
O ×4 at 0.2531 0.2137 0.9570
Volume 123.1 Å³ per formula unit, formation energy -2715 kJ/mol